Crystal structures (calculated, machine-learned potential, ±1.2 kcal/mol per atom)

RbMg14GaO16
Space group Pmm2 (No. 25), 32 atoms in the conventional cell
Cell: a = 4.266 Å, b = 8.491 Å, c = 8.780 Å
Rb ×1 at 0.5000 0.5000 0.9657
Mg ×1 at 0.5000 0.5000 0.4869
Mg ×1 at 0.5000 0.0000 0.0025
Mg ×1 at 0.0000 0.5000 0.2588
Mg ×1 at 0.0000 0.5000 0.7218
Mg ×1 at 0.0000 0.0000 0.2493
Mg ×1 at 0.0000 0.0000 0.7578
Mg ×2 at 0.0000 0.7478 0.0124
Mg ×2 at 0.0000 0.7517 0.4963
Mg ×2 at 0.5000 0.7463 0.2460
Mg ×2 at 0.5000 0.7504 0.7454
Ga ×1 at 0.5000 0.0000 0.4985
O ×2 at 0.5000 0.7799 0.0084
O ×2 at 0.5000 0.7690 0.5010
O ×2 at 0.0000 0.7581 0.2592
O ×2 at 0.0000 0.7451 0.7503
O ×1 at 0.0000 0.5000 0.0438
O ×1 at 0.0000 0.5000 0.4925
O ×1 at 0.0000 0.0000 0.0006
O ×1 at 0.0000 0.0000 0.5068
O ×1 at 0.5000 0.5000 0.2724
O ×1 at 0.5000 0.5000 0.6987
O ×1 at 0.5000 0.0000 0.2728
O ×1 at 0.5000 0.0000 0.7327
Volume 318.0 Å³ per formula unit, formation energy -2049 kcal/mol

CaRhN2
Space group R-3m (No. 166), 12 atoms in the conventional cell
Cell: a = 3.219 Å, c = 15.131 Å
Ca ×3 at 0.3333 0.6667 0.6667
Rh ×3 at 0.0000 0.0000 0.5000
N ×6 at 0.3333 0.6667 0.4331
Volume 45.2 Å³ per formula unit, formation energy -17 kcal/mol
Same arrangement of atoms: Eu2PBr